Mixtures of solids and their lowest-energy products at 0 K (computed)

AuBr3 + Tb → Au + TbBr3   −742 ± 10 kJ/mol
Rh2S3 + ZrS2: no products of lower energy found
Pr2O3 + Cu: no products of lower energy found

Relaxed crystal structures (±0.05 eV/atom)

### MnAu2C4N4O2
Space group Imm2 (No. 44), 26 atoms in the conventional cell
Cell: a = 5.822 Å, b = 21.834 Å, c = 2.880 Å
Mn ×2 at 0.0000 0.0000 0.0442
Au ×4 at 0.0000 0.7669 0.9937
C ×4 at 0.5000 0.6416 0.4975
C ×4 at 0.0000 0.6764 0.9952
N ×4 at 0.5000 0.5888 0.5065
N ×4 at 0.0000 0.6233 0.9978
O ×4 at 0.7961 0.0000 0.4881
Volume 183.1 Å³ per formula unit, formation energy 0.383 eV/atom

### AuCN
Space group P6mm (No. 183), 3 atoms in the conventional cell
Cell: a = 3.312 Å, c = 5.094 Å
Au ×1 at 0.0000 0.0000 0.0185
C ×1 at 0.0000 0.0000 0.4002
N ×1 at 0.0000 0.0000 0.6273
Volume 48.4 Å³ per formula unit, formation energy 0.467 eV/atom

### AuC2N3
Space group P2/c (No. 13), 24 atoms in the conventional cell
Cell: a = 7.166 Å, b = 6.828 Å, c = 10.232 Å, β = 131.46 °
Au ×4 at 0.7503 0.0738 0.9336
C ×4 at 0.2409 0.5436 0.2192
C ×4 at 0.5323 0.2836 0.1113
N ×4 at 0.1867 0.6742 0.1266
N ×4 at 0.3660 0.1727 0.0369
N ×4 at 0.2813 0.4001 0.3178
Volume 93.8 Å³ per formula unit, formation energy 0.627 eV/atom

### AuC2N3
Space group P3_121 (No. 152), 18 atoms in the conventional cell
Cell: a = 3.375 Å, c = 24.818 Å
Au ×3 at 0.0000 0.1702 0.6667
C ×6 at 0.0513 0.7100 0.2123
N ×3 at 0.0000 0.5065 0.1667
N ×6 at 0.1014 0.8472 0.2562
Volume 81.6 Å³ per formula unit, formation energy 0.558 eV/atom

### AuC4N4O2
Space group P2_1/c (No. 14), 22 atoms in the conventional cell
Cell: a = 7.611 Å, b = 6.886 Å, c = 7.060 Å, β = 92.05 °
Au ×2 at 0.5000 0.0000 0.5000
C ×4 at 0.3876 0.4291 0.2407
C ×4 at 0.2725 0.6104 0.9026
N ×4 at 0.3216 0.3875 0.3807
N ×4 at 0.1411 0.6757 0.8439
O ×4 at 0.9667 0.9275 0.9861
Volume 184.9 Å³ per formula unit, formation energy 0.824 eV/atom

### RbAuC2N2
Space group C2/c (No. 15), 96 atoms in the conventional cell
Cell: a = 18.526 Å, b = 8.772 Å, c = 13.088 Å, β = 108.13 °
Rb ×8 at 0.6719 0.1021 0.9760
Rb ×8 at 0.7497 0.2405 0.3180
Au ×4 at 0.0000 0.5183 0.7500
Au ×8 at 0.5194 0.6505 0.5761
Au ×4 at 0.0000 0.0960 0.2500
C ×8 at 0.9086 0.5124 0.7972
C ×8 at 0.8730 0.9002 0.4063
C ×8 at 0.9150 0.2243 0.5585
C ×8 at 0.8874 0.8992 0.6914
N ×8 at 0.6912 0.4189 0.1041
N ×8 at 0.8215 0.1092 0.1559
N ×8 at 0.8540 0.4968 0.3231
N ×8 at 0.8548 0.7263 0.0488
Volume 126.3 Å³ per formula unit, formation energy -0.081 eV/atom

Isostructural Ca2AuM, M = As, Sb and Bi, Fm-3m (No. 225) (±1.2 kcal/mol per atom)

| compound | a (Å) | M–Ca distance (Å) | formation energy (kcal/mol) |
| --- | --- | --- | --- |
| Ca2AuAs | 7.195 | 3.12 | -88 |
| Ca2AuSb | 7.445 | 3.22 | -83 |
| Ca2AuBi | 7.528 | 3.26 | -75 |

Relaxed crystal structures

### Ca3Au3In
Space group Pnma (No. 62), 28 atoms in the conventional cell
Cell: a = 16.505 Å, b = 4.555 Å, c = 8.879 Å
Ca ×4 at 0.3443 0.2500 0.5265; neighbours 6 Au at 3.13–3.21 Å, 3 In at 3.36–3.55 Å, 6 Ca at 3.73–4.02 Å
Ca ×4 at 0.0564 0.2500 0.7506; neighbours 7 Au at 2.99–3.08 Å, 2 In at 3.52 Å, 6 Ca at 3.61–4.02 Å
Ca ×4 at 0.8663 0.7500 0.6302; neighbours 6 Au at 3.05–3.13 Å, 3 In at 3.34–3.51 Å, 6 Ca at 3.61–4.02 Å
In ×4 at 0.2932 0.2500 0.1377; neighbours 4 Au at 2.78–2.90 Å, 8 Ca at 3.34–3.55 Å
Au ×4 at 0.7385 0.2500 0.6730; neighbours 3 In at 2.88–2.90 Å, 6 Ca at 3.08–3.19 Å
Au ×4 at 0.5478 0.7500 0.9666; neighbours 1 In at 2.78 Å, 2 Au at 2.83 Å, 6 Ca at 2.99–3.12 Å
Au ×4 at 0.4707 0.7500 0.5847; neighbours 2 Au at 2.90 Å, 7 Ca at 3.00–3.21 Å
Volume 166.9 Å³ per formula unit, formation energy -111 kcal/mol

### Ca3AuN
Space group Pm-3m (No. 221), 5 atoms in the conventional cell
Cell: a = 4.803 Å
Ca ×3 at 0.0000 0.5000 0.0000; neighbours 2 N at 2.40 Å, 4 Au at 3.40 Å, 8 Ca at 3.40 Å
Au ×1 at 0.5000 0.5000 0.5000; neighbours 12 Ca at 3.40 Å
N ×1 at 0.0000 0.0000 0.0000; neighbours 6 Ca at 2.40 Å
Volume 110.8 Å³ per formula unit, formation energy -83 kcal/mol
Same arrangement of atoms: Tm3AlN, Pt3PbC, Tm3SnC, Cr3SnN

### Ca2AuN
Space group Cmcm (No. 63), 16 atoms in the conventional cell
Cell: a = 3.545 Å, b = 18.064 Å, c = 4.886 Å
Ca ×4 at 0.0000 0.8966 0.7500; neighbours 2 N at 2.39 Å, 6 Au at 3.14–3.23 Å
Ca ×4 at 0.0000 0.7159 0.7500; neighbours 4 N at 2.43–2.48 Å, 1 Au at 3.18 Å
Au ×4 at 0.5000 0.9601 0.2500; neighbours 2 Au at 2.84 Å, 7 Ca at 3.14–3.23 Å
N ×4 at 0.0000 0.6925 0.2500; neighbours 6 Ca at 2.39–2.48 Å
Volume 78.2 Å³ per formula unit, formation energy -70 kcal/mol

### CaNdAu2
Space group Fm-3m (No. 225), 16 atoms in the conventional cell
Cell: a = 7.229 Å
Ca ×4 at 0.5000 0.0000 0.0000; neighbours 8 Au at 3.13 Å, 6 Nd at 3.61 Å
Nd ×4 at 0.5000 0.0000 0.5000; neighbours 8 Au at 3.13 Å, 6 Ca at 3.61 Å
Au ×8 at 0.7500 0.2500 0.7500; neighbours 4 Ca at 3.13 Å, 4 Nd at 3.13 Å
Volume 94.4 Å³ per formula unit, formation energy -66 kcal/mol
Same arrangement of atoms: Li2HgBi, Be2RhPt, RbTl2Bi, CeTmIn2

Isostructural J2Au2Cd, J = La, Pr, Nd and Sm, P4/mbm (No. 127)

| compound | a (Å) | c (Å) | J–Au distance (Å) | formation energy (kcal/mol) |
| --- | --- | --- | --- | --- |
| La2Au2Cd | 8.072 | 3.971 | 3.03 | -80 |
| Pr2Au2Cd | 7.951 | 3.904 | 2.98 | -81 |
| Nd2Au2Cd | 7.924 | 3.876 | 2.96 | -82 |
| Sm2Au2Cd | 7.876 | 3.836 | 2.94 | -83 |

CdAuO2 polymorphs (±3 kJ/mol)

1) P-1, 56.4 Å³ per formula unit, energy above the lowest 0.0 kJ/mol
   Cd: 5 O at 2.19–2.38 Å
   Au: 4 O at 1.99 Å
   Au: 2 O at 2.01 Å
   O: 2 Au at 2.00 Å, 2 Cd at 2.23–2.38 Å
   O: 1 Au at 1.99 Å, 3 Cd at 2.19–2.30 Å

2) Cmmm, 55.5 Å³ per formula unit, energy above the lowest 6.8 kJ/mol
   Cd: 6 O at 2.26–2.34 Å
   Au: 2 O at 2.07 Å
   Au: 4 O at 2.00 Å
   O: 1 Au at 2.07 Å, 4 Cd at 2.34 Å
   O: 2 Au at 2.00 Å, 2 Cd at 2.26 Å